Relaxed crystal structures (computed, from a machine-learned potential, ±5 kJ/mol per atom)

Fe3Al
Space group Cmmm (No. 65), 8 atoms in the conventional cell
Cell: a = 3.027 Å, b = 4.079 Å, c = 7.859 Å
Al ×2; neighbours 8 Fe at 2.49–2.84 Å, 4 Al at 2.54 Å
Fe ×4; neighbours 10 Fe at 2.47–3.03 Å, 4 Al at 2.49–2.84 Å
Fe ×2; neighbours 14 Fe at 2.47–3.03 Å
Volume 48.5 Å³ per formula unit, formation energy -18 kJ/mol

FeAl
Space group P-6m2 (No. 187), 2 atoms in the conventional cell
Cell: a = 2.705 Å, c = 4.087 Å
Al ×1; neighbours 6 Fe at 2.57 Å, 6 Al at 2.71 Å
Fe ×1; neighbours 6 Al at 2.57 Å, 6 Fe at 2.71 Å
Volume 25.9 Å³ per formula unit, formation energy -29 kJ/mol
Same arrangement of atoms: AgZn, LaDy, DyHo, RuOs

FeAl
Space group Pm-3m (No. 221), 2 atoms in the conventional cell
Cell: a = 2.881 Å
Al ×1; neighbours 8 Fe at 2.50 Å, 6 Al at 2.88 Å
Fe ×1; neighbours 8 Al at 2.50 Å, 6 Fe at 2.88 Å
Volume 23.9 Å³ per formula unit, formation energy -46 kJ/mol
Same arrangement of atoms: ZrOs, OsAl, HfTc, NiZn

Sr2AlGaFe2O7
Space group Cc (No. 9), 52 atoms in the conventional cell
Cell: a = 22.550 Å, b = 5.623 Å, c = 5.401 Å, β = 103.77 °
Sr ×4; neighbours 9 O at 2.45–3.33 Å
Sr ×4; neighbours 9 O at 2.45–3.38 Å
Al ×4; neighbours 4 O at 1.80–1.82 Å
Ga ×4; neighbours 4 O at 1.83–1.88 Å
Fe ×4; neighbours 5 O at 2.00–2.56 Å
Fe ×4; neighbours 5 O at 1.95–2.33 Å
O ×4; neighbours 1 Al at 1.80 Å, 2 Fe at 1.95–2.18 Å, 2 Sr at 2.46–3.25 Å
O ×4; neighbours 2 Ga at 1.87 Å, 2 Sr at 2.45 Å
O ×4; neighbours 1 Ga at 1.83 Å, 4 Sr at 2.45–3.28 Å, 1 Fe at 2.56 Å
O ×4; neighbours 1 Al at 1.82 Å, 2 Fe at 2.00–2.06 Å, 2 Sr at 2.49–3.38 Å
O ×4; neighbours 1 Al at 1.82 Å, 2 Fe at 2.01–2.10 Å, 2 Sr at 2.50–3.25 Å
O ×4; neighbours 1 Ga at 1.84 Å, 1 Fe at 2.33 Å, 4 Sr at 2.48–3.23 Å
O ×4; neighbours 1 Al at 1.80 Å, 2 Fe at 1.95–2.14 Å, 2 Sr at 2.45–3.33 Å
Volume 166.3 Å³ per formula unit, formation energy -3082 kJ/mol